# Relaxed crystal structures (calculated, from a machine-learned potential, ±0.03 eV per atom)

MoWTeSe2S
Space group P3m1 (No. 156), 12 atoms in the conventional cell
Cell: a = 3.302 Å, c = 35.267 Å
Te ×1 at 0.6667 0.3333 0.4108; neighbours 3 W at 2.69 Å, 6 Te at 3.30 Å
Te ×1 at 0.6667 0.3333 0.5181; neighbours 3 W at 2.69 Å, 6 Te at 3.30 Å
Mo ×1 at 0.3333 0.6667 0.1019; neighbours 6 Se at 2.52 Å
Mo ×1 at 0.6667 0.3333 0.2780; neighbours 6 S at 2.44 Å
W ×1 at 0.3333 0.6667 0.4645; neighbours 6 Te at 2.69 Å, 6 W at 3.30 Å
W ×1 at 0.6667 0.3333 0.6586; neighbours 6 Se at 2.53 Å
Se ×1 at 0.3333 0.6667 0.7057; neighbours 3 W at 2.53 Å
Se ×1 at 0.6667 0.3333 0.0549; neighbours 3 Mo at 2.52 Å
Se ×1 at 0.6667 0.3333 0.1488; neighbours 3 Mo at 2.53 Å
Se ×1 at 0.3333 0.6667 0.6114; neighbours 3 W at 2.53 Å
S ×1 at 0.3333 0.6667 0.3210; neighbours 3 Mo at 2.44 Å
S ×1 at 0.3333 0.6667 0.2350; neighbours 3 Mo at 2.44 Å
Volume 166.5 Å³ per formula unit, formation energy -3.36 eV per formula unit

MoWTeSeS2
Space group P3m1 (No. 156), 12 atoms in the conventional cell
Cell: a = 3.267 Å, c = 34.388 Å
Te ×1 at 0.0000 0.0000 0.7120; neighbours 3 W at 2.68 Å, 6 Te at 3.27 Å
Te ×1 at 0.0000 0.0000 0.6011; neighbours 3 W at 2.68 Å, 6 Te at 3.27 Å
Mo ×1 at 0.0000 0.0000 0.4642; neighbours 6 S at 2.43 Å
Mo ×1 at 0.3333 0.6667 0.2824; neighbours 6 Se at 2.52 Å
W ×1 at 0.0000 0.0000 0.0997; neighbours 6 S at 2.43 Å
W ×1 at 0.3333 0.6667 0.6566; neighbours 6 Te at 2.68 Å, 6 W at 3.27 Å
Se ×1 at 0.0000 0.0000 0.3309; neighbours 3 Mo at 2.52 Å
Se ×1 at 0.0000 0.0000 0.2339; neighbours 3 Mo at 2.52 Å
S ×1 at 0.3333 0.6667 0.0552; neighbours 3 W at 2.43 Å
S ×1 at 0.3333 0.6667 0.4198; neighbours 3 Mo at 2.43 Å
S ×1 at 0.3333 0.6667 0.1443; neighbours 3 W at 2.43 Å
S ×1 at 0.3333 0.6667 0.5086; neighbours 3 Mo at 2.43 Å
Volume 158.9 Å³ per formula unit, formation energy -3.66 eV per formula unit

MoW3Te4Se2S2
Space group P3m1 (No. 156), 12 atoms in the conventional cell
Cell: a = 3.356 Å, c = 34.972 Å
Te ×1 at 0.6667 0.3333 0.7067; neighbours 3 W at 2.69 Å
Te ×1 at 0.0000 0.0000 0.0420; neighbours 3 W at 2.69 Å
Te ×1 at 0.0000 0.0000 0.1489; neighbours 3 W at 2.69 Å
Te ×1 at 0.6667 0.3333 0.5999; neighbours 3 W at 2.69 Å
Mo ×1 at 0.0000 0.0000 0.2886; neighbours 6 Se at 2.54 Å
W ×1 at 0.6667 0.3333 0.0954; neighbours 6 Te at 2.69 Å, 6 W at 3.36 Å
W ×1 at 0.6667 0.3333 0.4655; neighbours 6 S at 2.45 Å
W ×1 at 0.0000 0.0000 0.6534; neighbours 6 Te at 2.69 Å, 6 W at 3.36 Å
Se ×1 at 0.6667 0.3333 0.3355; neighbours 3 Mo at 2.54 Å
Se ×1 at 0.6667 0.3333 0.2418; neighbours 3 Mo at 2.54 Å
S ×1 at 0.0000 0.0000 0.4225; neighbours 3 W at 2.45 Å
S ×1 at 0.0000 0.0000 0.5085; neighbours 3 W at 2.45 Å
Volume 341.2 Å³ per formula unit, formation energy -4.77 eV per formula unit

Mo3WTe2Se4S2
Space group P3m1 (No. 156), 12 atoms in the conventional cell
Cell: a = 3.299 Å, c = 35.279 Å
Te ×1 at 0.3333 0.6667 0.4110; neighbours 3 Mo at 2.68 Å, 6 Te at 3.30 Å
Te ×1 at 0.3333 0.6667 0.5180; neighbours 3 Mo at 2.68 Å, 6 Te at 3.30 Å
Mo ×1 at 0.0000 0.0000 0.1018; neighbours 6 Se at 2.52 Å
Mo ×1 at 0.0000 0.0000 0.4645; neighbours 6 Te at 2.68 Å, 6 Mo at 3.30 Å
Mo ×1 at 0.3333 0.6667 0.2780; neighbours 6 S at 2.43 Å
W ×1 at 0.3333 0.6667 0.6587; neighbours 6 Se at 2.53 Å
Se ×1 at 0.0000 0.0000 0.7058; neighbours 3 W at 2.53 Å
Se ×1 at 0.3333 0.6667 0.0549; neighbours 3 Mo at 2.52 Å
Se ×1 at 0.3333 0.6667 0.1488; neighbours 3 Mo at 2.52 Å
Se ×1 at 0.0000 0.0000 0.6114; neighbours 3 W at 2.53 Å
S ×1 at 0.0000 0.0000 0.3210; neighbours 3 Mo at 2.43 Å
S ×1 at 0.0000 0.0000 0.2350; neighbours 3 Mo at 2.43 Å
Volume 332.5 Å³ per formula unit, formation energy -7.34 eV per formula unit

MoWTeSeS2
Space group P3m1 (No. 156), 12 atoms in the conventional cell
Cell: a = 3.266 Å, c = 34.362 Å
Te ×1 at 0.6667 0.3333 0.7131; neighbours 3 W at 2.68 Å, 6 Te at 3.27 Å
Te ×1 at 0.6667 0.3333 0.6022; neighbours 3 W at 2.68 Å, 6 Te at 3.27 Å
Mo ×1 at 0.6667 0.3333 0.0999; neighbours 6 S at 2.43 Å
Mo ×1 at 0.0000 0.0000 0.2814; neighbours 6 Se at 2.52 Å
W ×1 at 0.6667 0.3333 0.4639; neighbours 6 S at 2.43 Å
W ×1 at 0.0000 0.0000 0.6577; neighbours 6 Te at 2.68 Å, 6 W at 3.27 Å
Se ×1 at 0.6667 0.3333 0.3300; neighbours 3 Mo at 2.52 Å
Se ×1 at 0.6667 0.3333 0.2329; neighbours 3 Mo at 2.52 Å
S ×1 at 0.0000 0.0000 0.0555; neighbours 3 Mo at 2.43 Å
S ×1 at 0.0000 0.0000 0.4193; neighbours 3 W at 2.43 Å
S ×1 at 0.0000 0.0000 0.1444; neighbours 3 Mo at 2.43 Å
S ×1 at 0.0000 0.0000 0.5085; neighbours 3 W at 2.43 Å
Volume 158.7 Å³ per formula unit, formation energy -3.66 eV per formula unit

MoW3Te2Se4S2
Space group P3m1 (No. 156), 12 atoms in the conventional cell
Cell: a = 3.300 Å, c = 35.097 Å
Te ×1 at 0.0000 0.0000 0.7122; neighbours 3 W at 2.68 Å, 6 Te at 3.30 Å
Te ×1 at 0.0000 0.0000 0.6045; neighbours 3 W at 2.69 Å, 6 Te at 3.30 Å
Mo ×1 at 0.0000 0.0000 0.1016; neighbours 6 S at 2.44 Å
W ×1 at 0.0000 0.0000 0.4637; neighbours 6 Se at 2.53 Å
W ×1 at 0.3333 0.6667 0.2793; neighbours 6 Se at 2.53 Å
W ×1 at 0.3333 0.6667 0.6584; neighbours 6 Te at 2.68 Å, 6 W at 3.30 Å
Se ×1 at 0.0000 0.0000 0.3267; neighbours 3 W at 2.53 Å
Se ×1 at 0.3333 0.6667 0.4163; neighbours 3 W at 2.53 Å
Se ×1 at 0.3333 0.6667 0.5111; neighbours 3 W at 2.53 Å
Se ×1 at 0.0000 0.0000 0.2319; neighbours 3 W at 2.53 Å
S ×1 at 0.3333 0.6667 0.0584; neighbours 3 Mo at 2.44 Å
S ×1 at 0.3333 0.6667 0.1448; neighbours 3 Mo at 2.44 Å
Volume 331.0 Å³ per formula unit, formation energy -6.31 eV per formula unit

MoWTeSe2S
Space group P3m1 (No. 156), 12 atoms in the conventional cell
Cell: a = 3.297 Å, c = 35.776 Å
Te ×1 at 0.0000 0.0000 0.3336; neighbours 3 Mo at 2.68 Å, 6 Te at 3.30 Å
Te ×1 at 0.0000 0.0000 0.2281; neighbours 3 Mo at 2.68 Å, 6 Te at 3.30 Å
Mo ×1 at 0.0000 0.0000 0.0967; neighbours 6 S at 2.43 Å
Mo ×1 at 0.3333 0.6667 0.2808; neighbours 6 Te at 2.68 Å, 6 Mo at 3.30 Å
W ×1 at 0.0000 0.0000 0.4722; neighbours 6 Se at 2.53 Å
W ×1 at 0.3333 0.6667 0.6532; neighbours 6 Se at 2.53 Å
Se ×1 at 0.0000 0.0000 0.6997; neighbours 3 W at 2.53 Å
Se ×1 at 0.3333 0.6667 0.4256; neighbours 3 W at 2.53 Å
Se ×1 at 0.3333 0.6667 0.5187; neighbours 3 W at 2.53 Å
Se ×1 at 0.0000 0.0000 0.6066; neighbours 3 W at 2.53 Å
S ×1 at 0.3333 0.6667 0.0544; neighbours 3 Mo at 2.43 Å
S ×1 at 0.3333 0.6667 0.1392; neighbours 3 Mo at 2.44 Å
Volume 168.4 Å³ per formula unit, formation energy -3.48 eV per formula unit

MoWTeSe2S
Space group P3m1 (No. 156), 12 atoms in the conventional cell
Cell: a = 3.298 Å, c = 35.770 Å
Te ×1 at 0.6667 0.3333 0.4142; neighbours 3 Mo at 2.68 Å, 6 Te at 3.30 Å
Te ×1 at 0.6667 0.3333 0.5197; neighbours 3 Mo at 2.68 Å, 6 Te at 3.30 Å
Mo ×1 at 0.3333 0.6667 0.1013; neighbours 6 S at 2.43 Å
Mo ×1 at 0.3333 0.6667 0.4670; neighbours 6 Te at 2.68 Å, 6 Mo at 3.30 Å
W ×1 at 0.6667 0.3333 0.2757; neighbours 6 Se at 2.53 Å
W ×1 at 0.6667 0.3333 0.6589; neighbours 6 Se at 2.53 Å
Se ×1 at 0.3333 0.6667 0.3223; neighbours 3 W at 2.53 Å
Se ×1 at 0.3333 0.6667 0.7054; neighbours 3 W at 2.53 Å
Se ×1 at 0.3333 0.6667 0.2292; neighbours 3 W at 2.53 Å
Se ×1 at 0.3333 0.6667 0.6123; neighbours 3 W at 2.53 Å
S ×1 at 0.6667 0.3333 0.0590; neighbours 3 Mo at 2.43 Å
S ×1 at 0.6667 0.3333 0.1438; neighbours 3 Mo at 2.44 Å
Volume 168.4 Å³ per formula unit, formation energy -3.48 eV per formula unit